Relaxed crystal structures (computed, ±5 kJ/mol per atom)

### RbMg6Y
Space group P4/mmm (No. 123), 8 atoms in the conventional cell
Cell: a = 7.003 Å, c = 4.724 Å
Rb ×1 at 0.0000 0.0000 0.5000; neighbours 12 Mg at 3.50–3.60 Å, 2 Rb at 4.72 Å, 4 Y at 4.95 Å
Y ×1 at 0.5000 0.5000 0.5000; neighbours 12 Mg at 3.25–3.50 Å, 2 Y at 4.72 Å, 4 Rb at 4.95 Å
Mg ×2 at 0.0000 0.5000 0.5000; neighbours 8 Mg at 3.43 Å, 2 Y at 3.50 Å, 2 Rb at 3.50 Å
Mg ×4 at 0.2741 0.2741 0.0000; neighbours 6 Mg at 3.16–3.43 Å, 2 Y at 3.25 Å, 2 Rb at 3.60 Å
Volume 231.7 Å³ per formula unit, formation energy 125 kJ/mol
Same arrangement of atoms: SrMg6La, SrMg6Ce

### HoCl3O6
Space group P-1 (No. 2), 20 atoms in the conventional cell
Cell: a = 5.423 Å, b = 7.065 Å, c = 10.846 Å, α = 96.24 °, β = 101.78 °, γ = 105.70 °
Ho ×2 at 0.4777 0.2586 0.0732; neighbours 6 O at 2.21–2.31 Å, 7 Cl at 2.89–3.63 Å
Cl ×2 at 0.0460 0.7789 0.0758; neighbours 1 O at 1.66 Å, 3 Ho at 2.89–3.57 Å
Cl ×2 at 0.5898 0.7192 0.2540; neighbours 1 O at 1.68 Å, 2 Ho at 3.44–3.52 Å
Cl ×2 at 0.9952 0.8050 0.7294; neighbours 2 O at 1.55 Å, 2 Ho at 3.37–3.63 Å
O ×2 at 0.2978 0.9160 0.0271; neighbours 1 Cl at 1.66 Å, 2 Ho at 2.29–2.31 Å
O ×2 at 0.5514 0.5979 0.1064; neighbours 1 Cl at 1.68 Å, 2 Ho at 2.29 Å
O ×2 at 0.5880 0.4648 0.5002; neighbours 1 O at 1.19 Å
O ×2 at 0.3868 0.9892 0.5011; neighbours 1 O at 1.20 Å
O ×2 at 0.2685 0.2356 0.2280; neighbours 1 Cl at 1.55 Å, 1 Ho at 2.21 Å
O ×2 at 0.8567 0.3467 0.2260; neighbours 1 Cl at 1.56 Å, 1 Ho at 2.25 Å
Volume 192.8 Å³ per formula unit, formation energy -888 kJ/mol

### NaAlSiO4
Space group Pca2_1 (No. 29), 56 atoms in the conventional cell
Cell: a = 10.226 Å, b = 5.144 Å, c = 13.952 Å
Na ×4 at 0.4757 0.9508 0.2534; neighbours 6 O at 2.32–3.01 Å
Na ×4 at 0.2877 0.4420 0.5010; neighbours 6 O at 2.34–2.99 Å
Al ×4 at 0.7202 0.5475 0.7503; neighbours 4 O at 1.74 Å
Al ×4 at 0.5273 0.9404 0.5024; neighbours 4 O at 1.74 Å
Si ×4 at 0.0313 0.5587 0.3757; neighbours 4 O at 1.61 Å
Si ×4 at 0.2775 0.9530 0.6274; neighbours 4 O at 1.62 Å
O ×4 at 0.2364 0.1240 0.7201; neighbours 1 Si at 1.62 Å, 1 Al at 1.75 Å, 2 Na at 2.39–3.01 Å
O ×4 at 0.8162 0.4837 0.8509; neighbours 1 Si at 1.61 Å, 1 Al at 1.74 Å, 1 Na at 2.38 Å
O ×4 at 0.0077 0.6240 0.9657; neighbours 1 Si at 1.62 Å, 1 Al at 1.74 Å, 1 Na at 2.34 Å
O ×4 at 0.0573 0.5120 0.7828; neighbours 1 Si at 1.62 Å, 1 Al at 1.75 Å, 2 Na at 2.32–2.93 Å
O ×4 at 0.2554 0.6481 0.6511; neighbours 1 Si at 1.62 Å, 1 Al at 1.75 Å, 1 Na at 2.37 Å
O ×4 at 0.9291 0.9875 0.6017; neighbours 1 Si at 1.62 Å, 1 Al at 1.75 Å, 2 Na at 2.34–2.99 Å
O ×4 at 0.6909 0.9622 0.5358; neighbours 1 Si at 1.62 Å, 1 Al at 1.74 Å, 1 Na at 2.35 Å
O ×4 at 0.9978 0.8560 0.4046; neighbours 1 Si at 1.62 Å, 1 Al at 1.75 Å, 2 Na at 2.34–2.96 Å
Volume 91.7 Å³ per formula unit, formation energy -2113 kJ/mol

### Ca2LaTaO6
Space group Pc (No. 7), 20 atoms in the conventional cell
Cell: a = 5.641 Å, b = 5.895 Å, c = 9.878 Å, β = 124.62 °
Ca ×2 at 0.2710 0.8046 0.7553; neighbours 8 O at 2.34–3.02 Å
Ca ×2 at 0.4998 0.7534 0.5007; neighbours 6 O at 2.26–2.33 Å
La ×2 at 0.7319 0.6940 0.2461; neighbours 8 O at 2.36–2.98 Å
Ta ×2 at 0.9981 0.2467 0.4986; neighbours 6 O at 1.97–2.01 Å
O ×2 at 0.7541 0.0305 0.9307; neighbours 1 Ta at 1.99 Å, 3 Ca at 2.30–3.02 Å, 1 La at 2.39 Å
O ×2 at 0.2403 0.4705 0.0676; neighbours 1 Ta at 2.01 Å, 2 Ca at 2.33–2.39 Å, 2 La at 2.64–2.98 Å
O ×2 at 0.1175 0.1949 0.7295; neighbours 1 Ta at 2.00 Å, 2 Ca at 2.31–2.42 Å, 1 La at 2.36 Å
O ×2 at 0.8865 0.2980 0.2705; neighbours 1 Ta at 1.99 Å, 2 Ca at 2.31–2.34 Å, 1 La at 2.46 Å
O ×2 at 0.3386 0.0695 0.5526; neighbours 1 Ta at 1.97 Å, 3 Ca at 2.26–2.84 Å, 1 La at 2.39 Å
O ×2 at 0.6621 0.4291 0.4485; neighbours 1 Ta at 1.98 Å, 2 Ca at 2.30–2.37 Å, 2 La at 2.74–2.83 Å
Volume 135.1 Å³ per formula unit, formation energy -3360 kJ/mol

### CoSe2
Space group Pa-3 (No. 205), 12 atoms in the conventional cell
Cell: a = 5.843 Å
Co ×4 at 0.5000 0.5000 0.5000; neighbours 6 Se at 2.43 Å
Se ×8 at 0.8806 0.8806 0.8806; neighbours 1 Se at 2.42 Å, 3 Co at 2.43 Å
Volume 49.9 Å³ per formula unit, formation energy -119 kJ/mol
Same arrangement of atoms: PtAs2, AuSb2, FeSe2, MgSe2

### Mg3Al2Si3O12
Space group Ia-3d (No. 230), 160 atoms in the conventional cell
Cell: a = 11.401 Å
Mg ×24 at 0.0000 0.2500 0.1250; neighbours 8 O at 2.19–2.32 Å
Al ×16 at 0.0000 0.0000 0.0000; neighbours 6 O at 1.88 Å
Si ×24 at 0.5000 0.7500 0.8750; neighbours 4 O at 1.63 Å
O ×96 at 0.5509 0.1533 0.5329; neighbours 1 Si at 1.63 Å, 1 Al at 1.88 Å, 2 Mg at 2.19–2.32 Å
Volume 185.2 Å³ per formula unit, formation energy -6331 kJ/mol
Same arrangement of atoms: Ca3Cr2Si3O12, Ca3Sc2Ge3O12, Li3Lu3Te2O12, Mg3Ga2Si3O12

### Be17Hf2
Space group P6_3/mmc (No. 194), 114 atoms in the conventional cell
Cell: a = 7.458 Å, c = 21.782 Å
Hf ×4 at 0.6667 0.3333 0.0856; neighbours 19 Be at 2.62–2.85 Å, 4 Hf at 3.58–4.31 Å
Hf ×2 at 0.6667 0.3333 0.7500; neighbours 20 Be at 2.59–2.82 Å, 3 Hf at 4.31 Å
Hf ×4 at 0.0000 0.0000 0.5812; neighbours 19 Be at 2.62–2.84 Å, 4 Hf at 3.54–4.31 Å
Hf ×2 at 0.6667 0.3333 0.2500; neighbours 18 Be at 2.66–2.86 Å, 5 Hf at 3.58–4.31 Å
Be ×12 at 0.3307 0.1653 0.4953; neighbours 9 Be at 2.15–2.33 Å, 3 Hf at 2.71–2.84 Å
Be ×4 at 0.6667 0.3333 0.6311; neighbours 13 Be at 2.10–2.39 Å, 1 Hf at 2.59 Å
Be ×24 at 0.3781 0.3333 0.5833; neighbours 9 Be at 2.12–2.39 Å, 2 Hf at 2.67 Å
Be ×12 at 0.0040 0.5020 0.6712; neighbours 9 Be at 2.14–2.35 Å, 3 Hf at 2.73–2.83 Å
Be ×4 at 0.0000 0.0000 0.7015; neighbours 13 Be at 2.11–2.40 Å, 1 Hf at 2.62 Å
Be ×12 at 0.3360 0.1680 0.1626; neighbours 9 Be at 2.14–2.34 Å, 3 Hf at 2.71–2.86 Å
Be ×12 at 0.3331 0.1665 0.6663; neighbours 10 Be at 2.12–2.29 Å, 2 Hf at 2.82–2.84 Å
Be ×4 at 0.6667 0.3333 0.5345; neighbours 7 Be at 2.10–2.33 Å, 1 Hf at 2.62 Å
Be ×12 at 0.2876 0.2894 0.7500; neighbours 10 Be at 2.13–2.40 Å, 2 Hf at 2.66–2.68 Å
Be ×6 at 0.0000 0.5000 0.5000; neighbours 10 Be at 2.13–2.28 Å, 2 Hf at 2.85 Å
Volume 174.9 Å³ per formula unit, formation energy -433 kJ/mol

### V2OF5
Space group P1 (No. 1), 32 atoms in the conventional cell
Cell: a = 5.113 Å, b = 5.311 Å, c = 16.873 Å, α = 83.21 °, β = 81.53 °, γ = 61.46 °
V ×1 at 0.6065 0.6441 0.1179; neighbours 1 O at 1.63 Å, 5 F at 1.90–2.01 Å
V ×1 at 0.1238 0.1182 0.6256; neighbours 5 F at 1.89–1.97 Å, 1 O at 1.99 Å
V ×1 at 0.2423 0.2811 0.2528; neighbours 1 O at 1.62 Å, 5 F at 1.92–2.04 Å
V ×1 at 0.7362 0.7373 0.7590; neighbours 1 O at 1.63 Å, 5 F at 1.91–2.03 Å
V ×1 at 0.8736 0.8794 0.3740; neighbours 5 F at 1.90–1.94 Å, 1 O at 2.00 Å
V ×1 at 0.3778 0.3768 0.8754; neighbours 5 F at 1.89–1.97 Å, 1 O at 1.99 Å
V ×1 at 0.0041 0.0025 0.0015; neighbours 5 F at 1.89–1.98 Å, 1 O at 1.99 Å
V ×1 at 0.4962 0.5207 0.5047; neighbours 1 O at 1.63 Å, 5 F at 1.93–2.00 Å
O ×1 at 0.4067 0.7837 0.5611; neighbours 2 V at 1.63–1.99 Å
O ×1 at 0.4018 0.7885 0.0434; neighbours 2 V at 1.63–1.99 Å
O ×1 at 0.1541 0.5507 0.3059; neighbours 2 V at 1.62–2.00 Å
O ×1 at 0.5989 0.5969 0.8333; neighbours 2 V at 1.63–1.99 Å
F ×1 at 0.8533 0.8361 0.0903; neighbours 2 V at 1.90–1.95 Å
F ×1 at 0.9252 0.3183 0.0597; neighbours 2 V at 1.89–1.96 Å
F ×1 at 0.3529 0.9270 0.1921; neighbours 2 V at 1.90–2.04 Å
F ×1 at 0.6404 0.0389 0.2859; neighbours 2 V at 1.90–1.94 Å
F ×1 at 0.3468 0.3173 0.5862; neighbours 2 V at 1.90–1.94 Å
F ×1 at 0.1458 0.5436 0.7863; neighbours 2 V at 1.91–1.94 Å
F ×1 at 0.4254 0.3998 0.1580; neighbours 2 V at 1.93 Å
F ×1 at 0.9059 0.9179 0.6672; neighbours 2 V at 1.89–2.03 Å
F ×1 at 0.1109 0.7024 0.4615; neighbours 2 V at 1.91–1.94 Å
F ×1 at 0.8290 0.4557 0.6845; neighbours 2 V at 1.91–1.97 Å
F ×1 at 0.0922 0.0837 0.3372; neighbours 2 V at 1.90–1.95 Å
F ×1 at 0.8960 0.2731 0.5357; neighbours 2 V at 1.91–1.94 Å
F ×1 at 0.5999 0.2157 0.9652; neighbours 2 V at 1.89–1.98 Å
F ×1 at 0.6627 0.6620 0.4108; neighbours 2 V at 1.92 Å
F ×1 at 0.8706 0.4447 0.2064; neighbours 2 V at 1.92–2.01 Å
F ×1 at 0.3576 0.9763 0.7147; neighbours 2 V at 1.91–1.94 Å
F ×1 at 0.6721 0.0686 0.8135; neighbours 2 V at 1.90–1.95 Å
F ×1 at 0.0837 0.6883 0.9382; neighbours 2 V at 1.92 Å
F ×1 at 0.5846 0.1975 0.4380; neighbours 2 V at 1.94–2.00 Å
F ×1 at 0.1555 0.1587 0.9098; neighbours 2 V at 1.91–1.97 Å
Volume 99.4 Å³ per formula unit, formation energy -2326 kJ/mol